G2NiGa3 (Cm), G = Ho, Er, Tm and Lu (calculated, ±5 kJ/mol per atom)

compound  a (Å)   b (Å)  c (Å)  β (°)  formation energy (kJ/mol)
Ho2NiGa3  10.097  4.302  6.974  132.6  -430
Er2NiGa3  10.070  4.289  6.939  132.5  -428
Tm2NiGa3  10.044  4.282  6.909  132.4  -422
Lu2NiGa3  9.980   4.259  6.844  132.2  -406


MnNi2Ga polymorphs (±0.6 kcal/mol)

1) I4/mmm, 48.6 Å³ per formula unit, relative energy 0.0 kcal/mol; a = 4.108 Å, c = 5.763 Å
   Mn (0.500, 0.500, 0.500): 8 Ni at 2.51 Å, 6 Ga at 2.88–2.90 Å
   Ga (0.500, 0.500, 0.000): 8 Ni at 2.51 Å, 6 Mn at 2.88–2.90 Å
   Ni (0.500, 0.000, 0.250): 4 Ga at 2.51 Å, 4 Mn at 2.51 Å, 6 Ni at 2.88–2.90 Å

2) Fm-3m, 48.6 Å³ per formula unit, relative energy 0.0 kcal/mol; a = 5.794 Å
   Mn (0.000, 0.000, 0.500): 8 Ni at 2.51 Å, 6 Ga at 2.90 Å
   Ga (0.500, 0.000, 0.500): 8 Ni at 2.51 Å, 6 Mn at 2.90 Å
   Ni (0.250, 0.750, 0.250): 4 Ga at 2.51 Å, 4 Mn at 2.51 Å, 6 Ni at 2.90 Å

3) Fmmm, 48.6 Å³ per formula unit, relative energy 0.0 kcal/mol; a = 5.743 Å, b = 5.786 Å, c = 5.854 Å
   Mn (0.500, 0.000, 0.000): 8 Ni at 2.51 Å, 6 Ga at 2.87–2.93 Å
   Ga (0.500, 0.000, 0.500): 8 Ni at 2.51 Å, 6 Mn at 2.87–2.93 Å
   Ni (0.250, 0.250, 0.750): 4 Mn at 2.51 Å, 4 Ga at 2.51 Å, 6 Ni at 2.87–2.93 Å


Crystal structures (±5 kJ/mol per atom)

### Rh2NiGa
Space group Fm-3m (No. 225), 16 atoms in the conventional cell
Cell: a = 5.908 Å
Ga ×4 at 0.0000 0.5000 0.0000
Ni ×4 at 0.0000 0.0000 0.0000
Rh ×8 at 0.2500 0.7500 0.7500
Volume 51.6 Å³ per formula unit, formation energy -155 kJ/mol

### RuNiGa2
Space group Fm-3m (No. 225), 16 atoms in the conventional cell
Cell: a = 5.899 Å
Ga ×8 at 0.7500 0.7500 0.2500
Ni ×4 at 0.0000 0.0000 0.5000
Ru ×4 at 0.0000 0.0000 0.0000
Volume 51.3 Å³ per formula unit, formation energy -155 kJ/mol

### NiGa2S4
Space group P-3m1 (No. 164), 7 atoms in the conventional cell
Cell: a = 3.619 Å, c = 11.973 Å
Ga ×2 at 0.6667 0.3333 0.2168
Ni ×1 at 0.0000 0.0000 0.5000
S ×2 at 0.3333 0.6667 0.6001
S ×2 at 0.3333 0.6667 0.1316
Volume 135.8 Å³ per formula unit, formation energy -523 kJ/mol

### Sc2NiGa
Space group Pmm2 (No. 25), 4 atoms in the conventional cell
Cell: a = 3.226 Å, b = 4.524 Å, c = 4.736 Å
Sc ×1 at 0.5000 0.5000 0.8447
Sc ×1 at 0.5000 0.0000 0.3908
Ga ×1 at 0.0000 0.5000 0.3213
Ni ×1 at 0.0000 0.0000 0.9433
Volume 69.1 Å³ per formula unit, formation energy -219 kJ/mol


Mg6NiGa polymorphs (±1.2 kcal/mol)

A) Amm2, 151.6 Å³ per formula unit, relative energy 0.0 kcal/mol; a = 4.788 Å, b = 6.088 Å, c = 10.399 Å
   Mg (0.500, 0.255, 0.090): 2 Ga at 2.94 Å, 2 Ni at 2.95–3.08 Å, 8 Mg at 2.96–3.10 Å
   Mg (0.500, 0.500, 0.836): 10 Mg at 2.98–3.03 Å, 2 Ni at 3.04 Å
   Mg (0.000, 0.236, 0.908): 2 Ga at 2.87–3.16 Å, 8 Mg at 2.87–3.22 Å, 2 Ni at 2.89 Å
   Mg (0.000, 0.500, 0.666): 10 Mg at 2.96–3.05 Å, 2 Ga at 3.04 Å
   Ga (0.000, 0.500, 0.169): 10 Mg at 2.87–3.16 Å, 2 Ni at 2.95 Å
   Ni (0.500, 0.500, 0.334): 10 Mg at 2.89–3.08 Å, 2 Ga at 2.95 Å

B) Amm2, 152.1 Å³ per formula unit, relative energy 1.0 kcal/mol; a = 4.745 Å, b = 6.177 Å, c = 10.375 Å
   Mg (0.000, 0.252, 0.086): 8 Mg at 2.96–3.11 Å, 2 Ni at 2.98–3.06 Å, 2 Ga at 3.00–3.03 Å
   Mg (0.500, 0.240, 0.911): 8 Mg at 2.87–3.21 Å, 2 Ni at 2.91 Å, 2 Ga at 2.97 Å
   Mg (0.500, 0.500, 0.173): 10 Mg at 2.87–3.16 Å, 2 Ni at 2.89 Å
   Mg (0.500, 0.500, 0.668): 2 Ga at 2.93 Å, 10 Mg at 2.96–3.09 Å
   Ga (0.000, 0.500, 0.834): 10 Mg at 2.93–3.03 Å
   Ni (0.000, 0.500, 0.332): 10 Mg at 2.89–3.06 Å


Ni2Ga polymorphs (±7 meV/atom)

a) P6_3/mmc, 34.8 Å³ per formula unit, energy above the lowest 0 meV/atom
   Ga: 11 Ni at 2.32–2.63 Å
   Ni: 8 Ni at 2.49–2.63 Å, 6 Ga at 2.63 Å
   Ni: 5 Ga at 2.32–2.49 Å, 6 Ni at 2.63 Å

b) P-3m1, 35.6 Å³ per formula unit, energy above the lowest 243 meV/atom
   Ga: 6 Ni at 2.46 Å, 6 Ga at 2.66 Å
   Ni: 3 Ga at 2.46 Å, 9 Ni at 2.49–2.66 Å


NiGa2O4 polymorphs (±5 kJ/mol)

a) Fd-3m, 71.6 Å³ per formula unit, relative energy 64.2 kJ/mol; a = 8.306 Å
   Ga: 6 O at 1.98 Å
   Ni: 4 O at 1.97 Å
   O: 1 Ni at 1.97 Å, 3 Ga at 1.98 Å
b) Imma, 69.7 Å³ per formula unit, relative energy 0.0 kJ/mol; a = 5.764 Å, b = 5.885 Å, c = 8.221 Å
   Ga: 4 to 6 O at 1.85–2.00 Å
   Ni: 6 O at 2.03–2.05 Å
   O: 2 to 3 Ga at 1.85–2.00 Å, 1 to 2 Ni at 2.03–2.05 Å
c) R3m, 70.7 Å³ per formula unit, relative energy 41.3 kJ/mol; a = 5.839 Å, c = 14.369 Å
   Ga: 4 to 6 O at 1.88–2.04 Å
   Ni: 4 to 6 O at 1.93–2.06 Å
   O: 2 to 4 Ga at 1.88–2.04 Å, 0 to 2 Ni at 1.93–2.06 Å
d) Cm, 70.0 Å³ per formula unit, relative energy 9.1 kJ/mol; a = 10.064 Å, b = 5.875 Å, c = 19.228 Å, β = 99.9 °
   Ga: 4 to 6 O at 1.85–2.05 Å
   Ni: 4 to 6 O at 1.94–2.07 Å
   O: 2 to 4 Ga at 1.85–2.05 Å, 0 to 2 Ni at 1.94–2.07 Å


Crystal structures (±5 kJ/mol per atom)

CoNiGa2
Space group P4/mmm (No. 123), 4 atoms in the conventional cell
Cell: a = 2.838 Å, c = 5.927 Å
Ga ×2 at 0.0000 0.0000 0.7521; neighbours 4 Co at 2.49 Å, 4 Ni at 2.50 Å, 6 Ga at 2.84–2.99 Å
Co ×1 at 0.5000 0.5000 0.0000; neighbours 8 Ga at 2.49 Å, 4 Co at 2.84 Å, 2 Ni at 2.96 Å
Ni ×1 at 0.5000 0.5000 0.5000; neighbours 8 Ga at 2.50 Å, 4 Ni at 2.84 Å, 2 Co at 2.96 Å
Volume 47.7 Å³ per formula unit, formation energy -145 kJ/mol
Same arrangement of atoms: TiFe2Al, Ti2CoNi, TiTa2Mo, Ta2MnRu

Li5NiOF5
Space group P4/mmm (No. 123), 12 atoms in the conventional cell
Cell: a = 2.847 Å, c = 12.079 Å
Li ×1 at 0.0000 0.0000 0.5000; neighbours 6 F at 1.97–2.01 Å
Li ×2 at 0.0000 0.0000 0.1710; neighbours 5 F at 2.00 Å, 1 O at 2.07 Å
Li ×2 at 0.5000 0.5000 0.3380; neighbours 6 F at 1.96–2.01 Å
Ni ×1 at 0.5000 0.5000 0.0000; neighbours 4 O at 2.01 Å, 2 F at 2.12 Å
O ×1 at 0.0000 0.0000 0.0000; neighbours 4 Ni at 2.01 Å, 2 Li at 2.07 Å
F ×1 at 0.5000 0.5000 0.5000; neighbours 6 Li at 1.96–2.01 Å
F ×2 at 0.5000 0.5000 0.1755; neighbours 5 Li at 1.96–2.01 Å, 1 Ni at 2.12 Å
F ×2 at 0.0000 0.0000 0.3369; neighbours 6 Li at 1.97–2.01 Å
Volume 97.9 Å³ per formula unit, formation energy -3290 kJ/mol
Same arrangement of atoms: Li5CoOF5

FeMo2H4NO8
Space group Pnma (No. 62), 64 atoms in the conventional cell
Cell: a = 14.633 Å, b = 5.655 Å, c = 8.682 Å
Fe ×4 at 0.1144 0.7500 0.8070; neighbours 6 O at 1.98–2.01 Å
Mo ×4 at 0.0356 0.7500 0.2072; neighbours 4 O at 1.72–1.80 Å
Mo ×4 at 0.2797 0.7500 0.4973; neighbours 5 O at 1.70–2.69 Å
H ×4 at 0.4287 0.7500 0.8749; neighbours 1 N at 1.03 Å
H ×4 at 0.3171 0.7500 0.9129; neighbours 1 N at 1.02 Å
H ×8 at 0.3892 0.6023 0.0282; neighbours 1 N at 1.02 Å
N ×4 at 0.3809 0.7500 0.9613; neighbours 4 H at 1.02 Å
O ×4 at 0.0475 0.7500 0.0056; neighbours 1 Mo at 1.76 Å, 1 Fe at 1.98 Å
O ×8 at 0.9720 0.4980 0.2737; neighbours 1 Mo at 1.80 Å, 1 Fe at 2.01 Å
O ×4 at 0.3636 0.7500 0.6333; neighbours 1 Mo at 1.70 Å
O ×4 at 0.1734 0.7500 0.6022; neighbours 1 Mo at 1.80 Å, 1 Fe at 1.98 Å
O ×4 at 0.1405 0.7500 0.2956; neighbours 2 Mo at 1.72–2.69 Å
O ×8 at 0.2979 0.4882 0.3864; neighbours 1 Mo at 1.79 Å, 1 Fe at 1.98 Å
Volume 179.6 Å³ per formula unit, formation energy -2262 kJ/mol

Sr2Cu2YCrO8
Space group Amm2 (No. 38), 28 atoms in the conventional cell
Cell: a = 10.939 Å, b = 5.436 Å, c = 5.480 Å
Sr ×4 at 0.1793 0.0000 0.5164; neighbours 12 O at 2.55–2.95 Å
Y ×2 at 0.5000 0.0000 0.5020; neighbours 8 O at 2.40 Å
Cr ×2 at 0.0000 0.0000 0.0460; neighbours 6 O at 1.75–2.12 Å
Cu ×4 at 0.3558 0.0000 0.0034; neighbours 5 O at 1.93–2.18 Å
O ×8 at 0.3698 0.2499 0.2526; neighbours 2 Cu at 1.93 Å, 2 Y at 2.40 Å, 2 Sr at 2.81–2.88 Å
O ×4 at 0.1573 0.0000 0.9804; neighbours 1 Cr at 1.76 Å, 1 Cu at 2.18 Å, 4 Sr at 2.55–2.95 Å
O ×4 at 0.0000 0.2395 0.2582; neighbours 2 Cr at 1.75–2.12 Å, 4 Sr at 2.75 Å
Volume 163.0 Å³ per formula unit, formation energy -3193 kJ/mol


LNiGa (Pnma), L = Nd, Sm, Tb, Dy, Ho, Er, Tm, Yb and Lu (±0.05 eV per atom)

compound,a (Å),b (Å),c (Å),volume per formula unit (Å³),L–Ni distance (Å),formation energy from the elements (eV per formula unit)
NdNiGa,7.018,4.380,7.301,56.1,2.81,-1.92
SmNiGa,6.901,4.313,7.365,54.8,2.81,-1.98
TbNiGa,6.834,4.271,7.321,53.4,2.82,-2.05
DyNiGa,6.785,4.248,7.324,52.8,2.81,-2.10
HoNiGa,6.748,4.245,7.300,52.3,2.80,-2.12
ErNiGa,6.727,4.236,7.280,51.9,2.80,-2.13
TmNiGa,6.700,4.218,7.283,51.5,2.80,-2.13
YbNiGa,6.686,4.183,7.405,51.8,2.81,-1.57
LuNiGa,6.666,4.201,7.254,50.8,2.79,-2.10